Crystal structures (computed, ±0.07 eV per atom)

### Tb2Cl3
Space group C2/m (No. 12), 20 atoms in the conventional cell
Cell: a = 15.069 Å, b = 3.809 Å, c = 10.086 Å, β = 117.71 °
Tb ×4 at 0.0896 0.0000 0.9487
Tb ×4 at 0.8626 0.5000 0.7067
Cl ×4 at 0.6578 0.5000 0.5103
Cl ×4 at 0.7689 0.5000 0.8810
Cl ×4 at 0.0494 0.5000 0.7317
Volume 128.1 Å³ per formula unit, formation energy −10.51 eV per formula unit

### SrCu2Ge2
Space group I4/mmm (No. 139), 10 atoms in the conventional cell
Cell: a = 4.238 Å, c = 10.180 Å
Sr ×2 at 0.5000 0.5000 0.5000
Cu ×4 at 0.5000 0.0000 0.2500
Ge ×4 at 0.5000 0.5000 0.1259
Volume 91.4 Å³ per formula unit, formation energy −2.02 eV per formula unit
Same arrangement of atoms: SmPd2Si2, HoRu2Si2, PrCo2P2, NdNi2Sn2

### Co6Cu2La7SmO24
Space group P1 (No. 1), 40 atoms in the conventional cell
Cell: a = 7.585 Å, b = 7.667 Å, c = 7.775 Å, α = 89.97 °, β = 89.96 °, γ = 89.75 °
La ×1 at 0.5194 0.7390 0.0017
La ×1 at 0.4820 0.7577 0.5016
La ×1 at 0.5097 0.2391 0.0007
La ×1 at 0.4884 0.2665 0.5003
La ×1 at 0.9908 0.7643 0.4988
La ×1 at 0.0129 0.2396 0.9988
La ×1 at 0.9836 0.2626 0.4986
Sm ×1 at 0.0167 0.7221 0.9989
Co ×1 at 0.7507 0.9986 0.7515
Co ×1 at 0.7508 0.9997 0.2489
Co ×1 at 0.7520 0.5012 0.7515
Co ×1 at 0.2477 0.9982 0.7510
Co ×1 at 0.2483 0.9987 0.2476
Co ×1 at 0.2497 0.5007 0.2487
Cu ×1 at 0.7516 0.5021 0.2497
Cu ×1 at 0.2505 0.4993 0.7505
O ×1 at 0.4968 0.9715 0.7824
O ×1 at 0.5024 0.9721 0.2185
O ×1 at 0.5058 0.5315 0.7191
O ×1 at 0.4963 0.5303 0.2829
O ×1 at 0.0017 0.0296 0.7155
O ×1 at 0.9964 0.0303 0.2832
O ×1 at 0.9962 0.4731 0.7880
O ×1 at 0.0051 0.4747 0.2103
O ×1 at 0.7859 0.7440 0.7935
O ×1 at 0.7886 0.7567 0.2053
O ×1 at 0.7237 0.2570 0.7143
O ×1 at 0.7213 0.2452 0.2873
O ×1 at 0.2178 0.7547 0.7188
O ×1 at 0.2201 0.7441 0.2794
O ×1 at 0.2770 0.2431 0.7859
O ×1 at 0.2766 0.2556 0.2170
O ×1 at 0.7722 0.0395 0.0078
O ×1 at 0.7228 0.9612 0.4919
O ×1 at 0.7181 0.4689 0.9863
O ×1 at 0.7831 0.5322 0.5149
O ×1 at 0.2079 0.9628 0.9919
O ×1 at 0.2816 0.0267 0.5081
O ×1 at 0.2771 0.5361 0.0127
O ×1 at 0.2205 0.4697 0.4864
Volume 452.1 Å³ per formula unit, formation energy −98.65 eV per formula unit

### Ti6Rh7Ga16
Space group Fm-3m (No. 225), 116 atoms in the conventional cell
Cell: a = 12.049 Å
Ti ×24 at 0.0000 0.0000 0.6861
Ga ×32 at 0.1221 0.1221 0.8779
Ga ×32 at 0.8476 0.8476 0.6524
Rh ×4 at 0.5000 0.0000 0.5000
Rh ×24 at 0.2500 0.7500 0.5000
Volume 437.3 Å³ per formula unit, formation energy −18.07 eV per formula unit
Same arrangement of atoms: Ti6Pt7Ga16

### KH3Se2O6
Space group Pna2_1 (No. 33), 48 atoms in the conventional cell
Cell: a = 6.243 Å, b = 6.171 Å, c = 16.041 Å
K ×4 at 0.2469 0.0640 0.4922
H ×4 at 0.4591 0.8196 0.1745
H ×4 at 0.9722 0.1872 0.3248
H ×4 at 0.2693 0.1280 0.0140
Se ×4 at 0.1959 0.0638 0.1524
Se ×4 at 0.7172 0.9294 0.3512
O ×4 at 0.0628 0.8600 0.1113
O ×4 at 0.5762 0.1362 0.3889
O ×4 at 0.3976 0.9399 0.2089
O ×4 at 0.9102 0.0674 0.2902
O ×4 at 0.3590 0.1373 0.0676
O ×4 at 0.8654 0.8555 0.4340
Volume 154.5 Å³ per formula unit, formation energy −14.16 eV per formula unit

### LaFeMoO6
Space group Pc (No. 7), 18 atoms in the conventional cell
Cell: a = 5.408 Å, b = 5.490 Å, c = 9.401 Å, β = 125.05 °
La ×2 at 0.7438 0.2137 0.7528
Fe ×2 at 0.9937 0.7512 0.0046
Mo ×2 at 0.5004 0.7344 0.5049
O ×2 at 0.7931 0.2478 0.2427
O ×2 at 0.2644 0.0255 0.0233
O ×2 at 0.7010 0.0114 0.4719
O ×2 at 0.1924 0.7420 0.2550
O ×2 at 0.7383 0.5338 0.4655
O ×2 at 0.3125 0.5260 0.0292
Volume 114.2 Å³ per formula unit, formation energy −21.34 eV per formula unit

### UNiGa3
Space group I4mm (No. 107), 10 atoms in the conventional cell
Cell: a = 4.131 Å, c = 10.063 Å
U ×2 at 0.0000 0.0000 0.0056
Ga ×2 at 0.5000 0.5000 0.0902
Ga ×4 at 0.0000 0.5000 0.2546
Ni ×2 at 0.0000 0.0000 0.3651
Volume 85.9 Å³ per formula unit, formation energy −2.37 eV per formula unit
Same arrangement of atoms: LaCuAl3, NdAgGa3, PrCuAl3, CeCuGa3

### NaZn3NbS6O24
Space group P3 (No. 143), 105 atoms in the conventional cell
Cell: a = 8.383 Å, c = 22.467 Å
Na ×1 at 0.6667 0.3333 0.0075
Na ×1 at 0.3333 0.6667 0.8388
Na ×1 at 0.3333 0.6667 0.3292
Nb ×1 at 0.6667 0.3333 0.6545
Nb ×1 at 0.0000 0.0000 0.0204
Nb ×1 at 0.0000 0.0000 0.5116
Zn ×1 at 0.6667 0.3333 0.3425
Zn ×1 at 0.6667 0.3333 0.8602
Zn ×1 at 0.6667 0.3333 0.1610
Zn ×1 at 0.3333 0.6667 0.6840
Zn ×1 at 0.3333 0.6667 0.1929
Zn ×1 at 0.3333 0.6667 0.9854
Zn ×1 at 0.3333 0.6667 0.4770
Zn ×1 at 0.0000 0.0000 0.2993
Zn ×1 at 0.0000 0.0000 0.8118
S ×3 at 0.9697 0.3459 0.2522
S ×3 at 0.9683 0.6256 0.7554
S ×3 at 0.6242 0.6732 0.5841
S ×3 at 0.6148 0.9635 0.0823
S ×3 at 0.2936 0.9980 0.9148
S ×3 at 0.2914 0.2974 0.4088
O ×3 at 0.9079 0.4147 0.3026
O ×3 at 0.8748 0.5303 0.8088
O ×3 at 0.4607 0.2902 0.7033
O ×3 at 0.4730 0.1033 0.1957
O ×3 at 0.5656 0.7445 0.6328
O ×3 at 0.5448 0.8491 0.1336
O ×3 at 0.0970 0.5888 0.0309
O ×3 at 0.1143 0.4858 0.5312
O ×3 at 0.2082 0.0481 0.9649
O ×3 at 0.1828 0.1977 0.4690
O ×3 at 0.7745 0.9265 0.3638
O ×3 at 0.7953 0.7870 0.8589
O ×3 at 0.7482 0.1828 0.4056
O ×3 at 0.6427 0.5100 0.9180
O ×3 at 0.6201 0.4987 0.6039
O ×3 at 0.6903 0.1589 0.0910
O ×3 at 0.4102 0.5282 0.7428
O ×3 at 0.2852 0.8276 0.2501
O ×3 at 0.2599 0.8109 0.9233
O ×3 at 0.3586 0.4914 0.4201
O ×3 at 0.0544 0.8393 0.0630
O ×3 at 0.9828 0.1793 0.5716
O ×3 at 0.9108 0.1510 0.2599
O ×3 at 0.0254 0.8182 0.7544
Volume 455.8 Å³ per formula unit, formation energy −62.06 eV per formula unit

---

Polymorphs of TbCl3 (±0.6 kcal/mol)

1) P4_2/mnm, 117.2 Å³ per formula unit, energy above the lowest 4.5 kcal/mol; a = 6.353 Å, c = 11.620 Å
   Tb (0.500, 0.500, 0.672): 6 Cl at 2.64 Å
   Cl (0.295, 0.705, 0.835): 2 Tb at 2.64 Å
   Cl (0.695, 0.305, 0.500): 2 Tb at 2.66 Å

2) Cmcm, 94.8 Å³ per formula unit, energy above the lowest 0.5 kcal/mol; a = 3.838 Å, b = 11.708 Å, c = 8.439 Å
   Tb (0.000, 0.257, 0.750): 8 Cl at 2.67–2.89 Å
   Cl (0.500, 0.148, 0.566): 3 Tb at 2.78–2.89 Å
   Cl (0.000, 0.085, 0.250): 2 Tb at 2.67 Å

3) P6_3/m, 93.7 Å³ per formula unit, energy above the lowest 0.0 kcal/mol; a = 7.304 Å, c = 4.057 Å
   Tb (0.667, 0.333, 0.750): 9 Cl at 2.79–2.90 Å
   Cl (0.699, 0.088, 0.250): 3 Tb at 2.79–2.90 Å

---

Lowest-energy products of mixtures of solids, 0 K

TbCl3 + Ga: no products of lower energy found
CdBr2 + GeBr4: no products of lower energy found
5 MoCl4 + 4 Ta -> 5 MoCl2 + 2 Ta2Cl5   -12.95 ± 0.6 eV
CsI + SmI3: no products of lower energy found
ScBr3 + 3 Rb -> Sc + 3 RbBr   -4.71 ± 0.14 eV
DyI3 + MnI2: no products of lower energy found
FeS + 3 Eu2S3 -> 2 Eu3S4 + FeS2   -1.04 ± 0.4 eV
Dy2O3 + Eu: no products of lower energy found

---

TbCl3 + Er: no products of lower energy found
LuBr3 + Ga: no products of lower energy found

---

TbCl3 + Ti: no products of lower energy found
CrF3 + Hg2F2: no products of lower energy found
Hg2F2 + Mn ⟶ 2 Hg + MnF2   -90 ± 2 kcal/mol
3 PbS + 2 Ti ⟶ 3 Pb + Ti2S3   -114 ± 6 kcal/mol
TlI + Cd: no products of lower energy found
Au2O3 + H2O: no products of lower energy found

---

Polymorphs of TbCl (±0.3 kcal/mol)

1) R-3m, 55.5 Å³ per formula unit, relative energy 0.0 kcal/mol; a = 3.725 Å, c = 27.742 Å
   Tb (0.333, 0.667, 0.450): 3 Cl at 2.77 Å
   Cl (0.000, 0.000, 0.613): 3 Tb at 2.77 Å
2) R-3m, 55.4 Å³ per formula unit, relative energy 0.0 kcal/mol; a = 3.722 Å, c = 27.718 Å
   Tb (0.333, 0.667, 0.783): 3 Cl at 2.77 Å
   Cl (0.667, 0.333, 0.947): 3 Tb at 2.77 Å

---

Lowest-energy products of mixtures of solids, 0 K

TbCl3 + PCl3: no products of lower energy found
2 RhBr3 + 3 Cd → 2 Rh + 3 CdBr2   -123 ± 5 kcal/mol
HfCl4 + Tc: no products of lower energy found
MoO3 + Os: no products of lower energy found

---

Polymorphs of TbCoSi (±0.5 kcal/mol)

A) Pnma, 50.2 Å³ per formula unit, energy above the lowest 1.7 kcal/mol
   Tb: 6 Co at 2.85–3.40 Å, 6 Si at 2.92–3.17 Å, 8 Tb at 3.36–4.83 Å
   Co: 4 Si at 2.37–2.55 Å, 6 Tb at 2.85–3.40 Å, 2 Co at 3.03 Å
   Si: 4 Co at 2.37–2.55 Å, 6 Tb at 2.92–3.17 Å
B) P4/nmm, 52.2 Å³ per formula unit, energy above the lowest 0.0 kcal/mol
   Tb: 6 Si at 2.92–3.46 Å, 4 Co at 2.93 Å, 8 Tb at 3.67–3.93 Å
   Co: 4 Si at 2.34 Å, 4 Co at 2.78 Å, 4 Tb at 2.93 Å
   Si: 4 Co at 2.34 Å, 6 Tb at 2.92–3.46 Å

---

Polymorphs of Tb2Co17 (±3 kcal/mol)

1) R-3m, 240.1 Å³ per formula unit, relative energy 0.0 kcal/mol; a = 8.289 Å, c = 12.107 Å
   Tb (0.333, 0.667, 0.323): 19 Co at 2.97–3.21 Å, 4 Tb at 3.79–4.79 Å
   Co (0.833, 0.667, 0.167): 10 Co at 2.37–2.54 Å, 2 Tb at 3.21 Å
   Co (0.289, 0.000, 0.000): 10 Co at 2.37–2.66 Å, 2 Tb at 2.97 Å
   Co (0.165, 0.331, 0.180): 9 Co at 2.39–2.58 Å, 3 Tb at 2.97–3.17 Å
   Co (0.333, 0.667, 0.571): 13 Co at 2.33–2.66 Å, 1 Tb at 3.00 Å
2) P6_3/mmc, 240.0 Å³ per formula unit, relative energy 0.6 kcal/mol; a = 8.288 Å, c = 8.069 Å
   Tb (0.000, 0.000, 0.750): 18 Co at 2.94–3.23 Å, 5 Tb at 4.03–4.79 Å
   Tb (0.333, 0.667, 0.250): 20 Co at 2.88–3.13 Å, 3 Tb at 4.79 Å
   Co (0.333, 0.667, 0.893): 13 Co at 2.31–2.66 Å, 1 Tb at 2.88 Å
   Co (0.500, 0.500, 0.000): 10 Co at 2.38–2.54 Å, 2 Tb at 3.13 Å
   Co (0.329, 0.375, 0.750): 10 Co at 2.34–2.66 Å, 2 Tb at 2.94–2.99 Å
   Co (0.166, 0.834, 0.020): 9 Co at 2.40–2.61 Å, 3 Tb at 3.02–3.23 Å

---

Polymorphs of TbCrO4 (±0.9 kcal/mol)

1) I4_1/amd, 79.7 Å³ per formula unit, relative energy 0.1 kcal/mol; a = 7.133 Å, c = 6.263 Å; origin choice 2
   Tb (0.000, 0.250, 0.875): 8 O at 2.31–2.42 Å
   Cr (0.500, 0.250, 0.125): 4 O at 1.70 Å
   O (0.500, 0.933, 0.700): 1 Cr at 1.70 Å, 2 Tb at 2.31–2.42 Å

2) I4_1/a, 70.8 Å³ per formula unit, relative energy 0.0 kcal/mol; a = 5.011 Å, c = 11.272 Å; origin choice 2
   Tb (0.500, 0.750, 0.125): 8 O at 2.34–2.40 Å
   Cr (0.000, 0.250, 0.125): 4 O at 1.72 Å
   O (0.141, 0.992, 0.203): 1 Cr at 1.72 Å, 2 Tb at 2.34–2.40 Å